Reactions of solids, 0 K (calculated)

2 KF + CeF4 ⟶ K2CeF6   -114 ± 6 kJ/mol
2 CuO + CoO ⟶ CoCu2O3   6 ± 10 kJ/mol
2 ThS2 + FeS ⟶ FeTh2S5   0 ± 18 kJ/mol
4 ThO2 + 3 CeO2 ⟶ Ce3Th4O14   30 ± 30 kJ/mol
K2O + 5 Ta2O5 ⟶ 2 KTa5O13   -455 ± 60 kJ/mol
5 PbF2 + 3 FeF3 ⟶ Pb5Fe3F19   -58 ± 19 kJ/mol
GeO2 + 3 SrO ⟶ Sr3GeO5   -174 ± 14 kJ/mol
UTe3 + BaTe ⟶ BaUTe4   -4 ± 17 kJ/mol
5 KF + 3 ScF3 ⟶ K5Sc3F14   -198 ± 15 kJ/mol
2 K2O + 5 HfO2 ⟶ K4Hf5O12   -357 ± 30 kJ/mol

---

2 KF + 5 HF → K2H5F7   -192 ± 40 kJ/mol
5 P2O5 + Er2O3 → 2 ErP5O14   -795 ± 60 kJ/mol
5 Cr2Te3 + Cs2Te → 2 CsCr5Te8   -146 ± 80 kJ/mol
Ag2S + Al2S3 → 2 AgAlS2   -67 ± 18 kJ/mol
TiO2 + 2 N2O5 → TiN4O12   -60 ± 60 kJ/mol
4 B2O3 + Ce2O3 → Ce2B8O15   -311 ± 40 kJ/mol
3 CsBr + CoBr2 → Cs3CoBr5   -44 ± 6 kJ/mol
TaBr5 + TeBr4 → TaTeBr9   5 ± 30 kJ/mol
XeF6 + BiF3 → BiXeF9   -23 ± 8 kJ/mol
3 In2O3 + TeO3 → In6TeO12   -121 ± 60 kJ/mol

---

2 KF + CdCl2 = 2 KCl + CdF2   -49 ± 5 kJ/mol
Na2Te + K2O = Na2O + K2Te   -86 ± 17 kJ/mol
3 Ag2Se + Al2O3 = 3 Ag2O + Al2Se3   1196 ± 40 kJ/mol
4 K3N + 3 ZrI4 = 12 KI + Zr3N4   -4331 ± 100 kJ/mol
2 Al2S3 + 3 HfSe2 = 2 Al2Se3 + 3 HfS2   48 ± 60 kJ/mol
Be3N2 + 3 CdBr2 = 3 BeBr2 + Cd3N2   682 ± 50 kJ/mol

---

Mixtures of solids and their lowest-energy products at 0 K

4 KF + Pr -> 3 K + KPrF4
Formation energies (kJ/mol): KF −568; Pr 0; K 0; KPrF4 −2295.
ΔE = 3×(0) + 1×(−2295) − 4×(−568) − 1×(0) = −23 ± 17 kJ/mol

Ac2O3 + Li2O: no products of lower energy found

PdCl2 + 2 Cu -> Pd + 2 CuCl
Formation energies (kJ/mol): PdCl2 −180; Cu 0; Pd 0; CuCl −136.
ΔE = 1×(0) + 2×(−136) − 1×(−180) − 2×(0) = −92 ± 10 kJ/mol